Crystal structures (computed, ±0.03 eV per atom)

### Na2SmCPO7
Space group P2_1/m (No. 11), 24 atoms in the conventional cell
Cell: a = 5.060 Å, b = 6.998 Å, c = 9.372 Å, β = 90.04 °
Na ×4 at 0.2545 0.4892 0.7983; neighbours 6 O at 2.25–2.79 Å
Sm ×2 at 0.7205 0.7500 0.6113; neighbours 7 O at 2.30–2.59 Å
P ×2 at 0.7944 0.2500 0.5923; neighbours 4 O at 1.53–1.56 Å
C ×2 at 0.7488 0.7500 0.9090; neighbours 3 O at 1.25–1.31 Å
O ×2 at 0.2292 0.2500 0.9584; neighbours 1 C at 1.25 Å, 2 Na at 2.25 Å
O ×2 at 0.5230 0.7500 0.8434; neighbours 1 C at 1.30 Å, 2 Na at 2.31 Å, 1 Sm at 2.39 Å
O ×2 at 0.9542 0.7500 0.8242; neighbours 1 C at 1.31 Å, 1 Sm at 2.32 Å, 2 Na at 2.39 Å
O ×4 at 0.6566 0.0713 0.6490; neighbours 1 P at 1.53 Å, 1 Sm at 2.30 Å, 1 Na at 2.51 Å
O ×2 at 0.2273 0.7500 0.5737; neighbours 1 P at 1.56 Å, 2 Sm at 2.52–2.59 Å, 2 Na at 2.79 Å
O ×2 at 0.0922 0.2500 0.6246; neighbours 1 P at 1.54 Å, 1 Sm at 2.41 Å, 2 Na at 2.47 Å
Volume 165.9 Å³ per formula unit, formation energy -31.37 eV per formula unit

### Rb2LiBa8Sb6O2
Space group P1 (No. 1), 19 atoms in the conventional cell
Cell: a = 9.018 Å, b = 9.081 Å, c = 10.105 Å, α = 114.04 °, β = 115.25 °, γ = 91.20 °
Rb ×1 at 0.0090 0.0017 0.0059; neighbours 6 Sb at 3.53–4.11 Å, 8 Ba at 4.03–4.28 Å
Rb ×1 at 0.4404 0.4269 0.9077; neighbours 1 Li at 2.74 Å, 5 Sb at 3.43–3.82 Å, 7 Ba at 3.79–4.78 Å
Ba ×1 at 0.5103 0.6888 0.6942; neighbours 1 O at 2.54 Å, 5 Sb at 3.54–3.83 Å, 2 Rb at 4.00–4.28 Å
Ba ×1 at 0.1900 0.9828 0.6898; neighbours 1 O at 2.50 Å, 5 Sb at 3.52–3.91 Å, 2 Rb at 3.79–4.11 Å
Ba ×1 at 0.8473 0.0551 0.3380; neighbours 1 O at 2.49 Å, 1 Li at 2.96 Å, 5 Sb at 3.43–3.91 Å, 1 Rb at 4.06 Å
Ba ×1 at 0.9970 0.5324 0.7190; neighbours 1 O at 2.48 Å, 5 Sb at 3.50–4.25 Å, 2 Rb at 3.96–4.03 Å
Ba ×1 at 0.4961 0.3144 0.2993; neighbours 1 O at 2.58 Å, 5 Sb at 3.52–3.84 Å, 2 Rb at 4.20–4.31 Å
Ba ×1 at 0.7013 0.1991 0.6988; neighbours 1 O at 2.53 Å, 5 Sb at 3.52–3.81 Å, 2 Rb at 3.89–4.24 Å
Ba ×1 at 0.0027 0.4919 0.3067; neighbours 1 O at 2.53 Å, 5 Sb at 3.49–3.93 Å, 1 Li at 3.71 Å, 2 Rb at 4.26–4.78 Å
Ba ×1 at 0.3011 0.8005 0.2985; neighbours 1 O at 2.53 Å, 5 Sb at 3.58–3.80 Å, 1 Li at 3.88 Å, 2 Rb at 4.12–4.71 Å
Li ×1 at 0.6614 0.7075 0.1855; neighbours 3 Sb at 2.74–3.04 Å, 1 Rb at 2.74 Å, 3 Ba at 2.96–3.88 Å
Sb ×1 at 0.8518 0.6388 0.0153; neighbours 1 Li at 2.83 Å, 6 Ba at 3.49–3.87 Å, 2 Rb at 3.61–3.63 Å
Sb ×1 at 0.6154 0.1068 0.9949; neighbours 1 Sb at 2.91 Å, 6 Ba at 3.43–3.93 Å, 2 Rb at 3.58–3.66 Å
Sb ×1 at 0.1269 0.3721 0.0012; neighbours 2 Rb at 3.43–3.53 Å, 6 Ba at 3.50–3.91 Å
Sb ×1 at 0.4121 0.8769 0.0208; neighbours 1 Sb at 2.91 Å, 1 Li at 3.04 Å, 6 Ba at 3.54–3.89 Å, 2 Rb at 3.79–3.82 Å
Sb ×1 at 0.2586 0.2417 0.4851; neighbours 2 Rb at 3.44–3.89 Å, 8 Ba at 3.44–4.25 Å
Sb ×1 at 0.7517 0.7599 0.4993; neighbours 1 Li at 2.74 Å, 8 Ba at 3.66–3.91 Å, 1 Rb at 4.11 Å
O ×1 at 0.7628 0.2824 0.5136; neighbours 4 Ba at 2.48–2.58 Å
O ×1 at 0.2497 0.7416 0.5015; neighbours 4 Ba at 2.50–2.54 Å
Volume 664.2 Å³ per formula unit, formation energy -26.82 eV per formula unit

### K2ScAuF6
Space group Fm-3m (No. 225), 40 atoms in the conventional cell
Cell: a = 8.818 Å
K ×8 at 0.7500 0.2500 0.2500; neighbours 12 F at 3.12 Å
Sc ×4 at 0.0000 0.5000 0.5000; neighbours 6 F at 1.99 Å
Au ×4 at 0.5000 0.0000 0.0000
F ×24 at 0.2262 0.5000 0.5000; neighbours 1 Sc at 1.99 Å, 4 K at 3.12 Å
Volume 171.4 Å³ per formula unit, formation energy -29.05 eV per formula unit

### CeP2O7
Space group Pa-3 (No. 205), 40 atoms in the conventional cell
Cell: a = 8.775 Å
Ce ×4 at 0.0000 0.5000 0.0000; neighbours 6 O at 2.21 Å
P ×8 at 0.1031 0.3969 0.6031; neighbours 4 O at 1.51–1.57 Å
O ×24 at 0.0558 0.2341 0.5735; neighbours 1 P at 1.51 Å, 1 Ce at 2.21 Å
O ×4 at 0.0000 0.0000 0.0000; neighbours 2 P at 1.57 Å
Volume 168.9 Å³ per formula unit, formation energy -28.83 eV per formula unit